## Crystal structure (calculated, ±1.2 kcal/mol per atom)

CoNi
Space group P4/mmm (No. 123), 2 atoms in the conventional cell
Cell: a = 2.449 Å, c = 3.580 Å
Co ×1 at 0.0000 0.0000 0.0000; neighbours 4 Co at 2.45 Å, 8 Ni at 2.49 Å
Ni ×1 at 0.5000 0.5000 0.5000; neighbours 4 Ni at 2.45 Å, 8 Co at 2.49 Å
Volume 21.5 Å³ per formula unit, formation energy 0 kcal/mol
Same arrangement of atoms: MgHf, SrCa, MgAl, CoPt